# Crystal structure (computed, ±0.7 kcal/mol per atom)

Cs2FeCl5O
Space group Cmcm (No. 63), 36 atoms in the conventional cell
Cell: a = 6.904 Å, b = 16.365 Å, c = 8.404 Å
Cs ×4 at 0.5000 0.9661 0.2500; neighbours 9 Cl at 3.42–3.48 Å, 2 O at 3.53 Å
Cs ×4 at 0.0000 0.7735 0.2500; neighbours 12 Cl at 3.46–4.23 Å, 1 O at 3.88 Å
Fe ×4 at 0.5000 0.6116 0.2500; neighbours 1 O at 1.66 Å, 5 Cl at 2.26–2.38 Å
Cl ×4 at 0.5000 0.7574 0.2500; neighbours 1 Fe at 2.38 Å, 5 Cs at 3.42–4.23 Å
Cl ×16 at 0.2682 0.6172 0.0600; neighbours 1 Fe at 2.26 Å, 4 Cs at 3.47–3.54 Å
O ×4 at 0.5000 0.5104 0.2500; neighbours 1 Fe at 1.66 Å, 3 Cs at 3.53–3.88 Å
Volume 237.4 Å³ per formula unit, formation energy -291 kcal/mol

# Crystal structures (±0.03 eV/atom)

### Cs5FeV5Cl6O13
Space group P4/nmm (No. 129), 60 atoms in the conventional cell, origin choice 2
Cell: a = 10.922 Å, c = 10.206 Å
Cs ×2 at 0.2500 0.2500 0.6393; neighbours 5 O at 3.10–3.27 Å, 4 Cl at 3.36 Å
Cs ×8 at 0.5109 0.9891 0.7193; neighbours 7 O at 3.18–3.71 Å, 6 Cl at 3.48–3.87 Å
V ×2 at 0.7500 0.7500 0.8373; neighbours 5 O at 1.59–1.95 Å
V ×8 at 0.5250 0.2500 0.9907; neighbours 4 O at 1.61–1.79 Å
Fe ×2 at 0.2500 0.7500 0.5000; neighbours 6 Cl at 2.37–2.41 Å
Cl ×8 at 0.4707 0.7500 0.4980; neighbours 1 Fe at 2.41 Å, 5 Cs at 3.36–3.62 Å
Cl ×4 at 0.2500 0.7500 0.7324; neighbours 1 Fe at 2.37 Å, 4 Cs at 3.87 Å
O ×2 at 0.7500 0.7500 0.6812; neighbours 1 V at 1.59 Å, 5 Cs at 3.27–3.71 Å
O ×8 at 0.4495 0.2500 0.8551; neighbours 1 V at 1.61 Å, 3 Cs at 3.10–3.24 Å
O ×8 at 0.4234 0.2500 0.1167; neighbours 2 V at 1.70–1.95 Å, 2 Cs at 3.18 Å
O ×8 at 0.6116 0.1116 0.0000; neighbours 2 V at 1.79 Å, 2 Cs at 3.35 Å
Volume 608.8 Å³ per formula unit, formation energy -2.275 eV/atom

---

### Cs4FeSbCl12
Space group P4/mmm (No. 123), 18 atoms in the conventional cell
Cell: a = 7.197 Å, c = 10.193 Å
Cs ×4 at 0.0000 0.5000 0.7740; neighbours 12 Cl at 3.44–3.78 Å
Fe ×1 at 0.5000 0.5000 0.0000; neighbours 6 Cl at 2.39–2.41 Å
Sb ×1 at 0.0000 0.0000 0.5000; neighbours 6 Cl at 2.37 Å
Cl ×2 at 0.5000 0.5000 0.7635; neighbours 1 Fe at 2.41 Å, 4 Cs at 3.60 Å
Cl ×2 at 0.0000 0.0000 0.2677; neighbours 1 Sb at 2.37 Å, 4 Cs at 3.62 Å
Cl ×4 at 0.2329 0.2329 0.5000; neighbours 1 Sb at 2.37 Å, 4 Cs at 3.78 Å
Cl ×4 at 0.7353 0.7353 0.0000; neighbours 1 Fe at 2.39 Å, 4 Cs at 3.44 Å
Volume 527.9 Å³ per formula unit, formation energy -1.649 eV/atom
Same arrangement of atoms: Rb4RhSbCl12, Rb4FeSbCl12

---

### Cs8Ga11Cl
Space group R-3c (No. 167), 120 atoms in the conventional cell
Cell: a = 9.890 Å, c = 49.873 Å
Cs ×36 at 0.3619 0.2868 0.9777; neighbours 1 Cl at 3.46 Å, 7 Ga at 3.67–4.14 Å, 3 Cs at 3.96–4.15 Å
Cs ×12 at 0.0000 0.0000 0.9263; neighbours 1 Cl at 3.67 Å, 9 Ga at 3.84–4.23 Å, 3 Cs at 4.15 Å
Ga ×18 at 0.0000 0.1886 0.7500; neighbours 6 Ga at 2.63–2.91 Å, 4 Cs at 3.67–4.23 Å
Ga ×12 at 0.3333 0.6667 0.9615; neighbours 6 Ga at 2.66–2.91 Å, 6 Cs at 3.99–4.14 Å
Ga ×36 at 0.3320 0.9200 0.9440; neighbours 4 Ga at 2.63–2.73 Å, 6 Cs at 3.69–4.19 Å
Cl ×6 at 0.3333 0.6667 0.6667; neighbours 8 Cs at 3.46–3.67 Å
Volume 704.1 Å³ per formula unit, formation energy -0.410 eV/atom

---

### CsGaCl4
Space group Pnma (No. 62), 24 atoms in the conventional cell
Cell: a = 11.575 Å, b = 6.982 Å, c = 9.276 Å
Cs ×4 at 0.8202 0.7500 0.1654; neighbours 12 Cl at 3.50–4.31 Å
Ga ×4 at 0.4286 0.7500 0.8058; neighbours 4 Cl at 2.17 Å
Cl ×4 at 0.7176 0.2500 0.0478; neighbours 1 Ga at 2.17 Å, 3 Cs at 3.57–3.85 Å
Cl ×4 at 0.9060 0.2500 0.4153; neighbours 1 Ga at 2.17 Å, 3 Cs at 3.50–4.31 Å
Cl ×8 at 0.9149 0.4992 0.8330; neighbours 1 Ga at 2.18 Å, 3 Cs at 3.53–3.71 Å
Volume 187.4 Å³ per formula unit, formation energy -1.834 eV/atom

---

### Cs2TlGaCl6
Space group Fm-3m (No. 225), 40 atoms in the conventional cell
Cell: a = 10.678 Å
Cs ×8 at 0.2500 0.2500 0.2500; neighbours 12 Cl at 3.79 Å
Tl ×4 at 0.0000 0.0000 0.0000; neighbours 6 Cl at 2.98 Å
Ga ×4 at 0.0000 0.0000 0.5000; neighbours 6 Cl at 2.36 Å
Cl ×24 at 0.7207 0.0000 0.0000; neighbours 1 Ga at 2.36 Å, 1 Tl at 2.98 Å, 4 Cs at 3.79 Å
Volume 304.4 Å³ per formula unit, formation energy -1.729 eV/atom
Same arrangement of atoms: Cs2AlInF6, Sr2GdSbO6, K2YInF6, Sr2NdSbO6

---

### CsGd2Cl7
Space group Pnma (No. 62), 40 atoms in the conventional cell
Cell: a = 12.980 Å, b = 7.000 Å, c = 12.761 Å
Cs ×4 at 0.0451 0.2500 0.8026; neighbours 12 Cl at 3.51–4.04 Å
Gd ×4 at 0.2364 0.2500 0.4561; neighbours 7 Cl at 2.72–2.80 Å
Gd ×4 at 0.2497 0.2500 0.1527; neighbours 7 Cl at 2.70–2.75 Å
Cl ×8 at 0.1754 0.0055 0.3025; neighbours 2 Gd at 2.72–2.74 Å, 2 Cs at 3.63–4.04 Å
Cl ×8 at 0.1174 0.0087 0.5726; neighbours 2 Gd at 2.70–2.73 Å, 1 Cs at 3.51 Å
Cl ×8 at 0.1295 0.0092 0.0365; neighbours 2 Gd at 2.72–2.73 Å, 2 Cs at 3.56–3.60 Å
Cl ×4 at 0.3960 0.2500 0.3084; neighbours 2 Gd at 2.75–2.80 Å, 2 Cs at 3.58 Å
Volume 289.9 Å³ per formula unit, formation energy -2.614 eV/atom

---

### Cs2LiGdCl6
Space group Fm-3m (No. 225), 40 atoms in the conventional cell
Cell: a = 10.410 Å
Cs ×8 at 0.2500 0.2500 0.2500; neighbours 12 Cl at 3.68 Å
Li ×4 at 0.0000 0.0000 0.0000; neighbours 6 Cl at 2.56 Å
Gd ×4 at 0.0000 0.0000 0.5000; neighbours 6 Cl at 2.65 Å
Cl ×24 at 0.7542 0.5000 0.5000; neighbours 1 Li at 2.56 Å, 1 Gd at 2.65 Å, 4 Cs at 3.68 Å
Volume 282.0 Å³ per formula unit, formation energy -2.472 eV/atom
Same arrangement of atoms: Sr2CrTaO6, Cs2TlHgI6, K2AgSbCl6, Rb2TlAgCl6

---

### Cs2NaGdCl6
Space group Fm-3m (No. 225), 40 atoms in the conventional cell
Cell: a = 10.678 Å
Cs ×8 at 0.2500 0.2500 0.7500; neighbours 12 Cl at 3.78 Å
Na ×4 at 0.5000 0.0000 0.0000; neighbours 6 Cl at 2.70 Å
Gd ×4 at 0.5000 0.0000 0.5000; neighbours 6 Cl at 2.64 Å
Cl ×24 at 0.2473 0.0000 0.0000; neighbours 1 Gd at 2.64 Å, 1 Na at 2.70 Å, 4 Cs at 3.78 Å
Volume 304.4 Å³ per formula unit, formation energy -2.476 eV/atom
Same arrangement of atoms: Cs2AlAuBr6, Ba2InTaO6, Rb2CuDyCl6, Cs2LiCeF6